Relaxed crystal structures (calculated, machine-learned potential, ±0.05 eV/atom)

### MgVSF5
Space group P1 (No. 1), 16 atoms in the conventional cell
Cell: a = 5.650 Å, b = 6.276 Å, c = 6.481 Å, α = 106.40 °, β = 93.55 °, γ = 95.99 °
Mg ×1 at 0.5310 0.1821 0.2992; neighbours 5 F at 1.89–2.08 Å
Mg ×1 at 0.3906 0.7621 0.5783; neighbours 5 F at 1.92–2.01 Å
V ×1 at 0.4784 0.5394 0.0462; neighbours 4 F at 1.86–2.03 Å, 1 S at 2.44 Å
V ×1 at 0.0140 0.0590 0.6060; neighbours 5 F at 1.88–1.96 Å, 1 S at 2.68 Å
S ×1 at 0.0636 0.3645 0.9959; neighbours 1 S at 2.01 Å, 2 V at 2.44–2.68 Å
S ×1 at 0.9130 0.6391 0.9881; neighbours 1 F at 1.62 Å, 1 S at 2.01 Å
F ×1 at 0.7008 0.9430 0.6464; neighbours 1 V at 1.90 Å, 1 Mg at 1.94 Å
F ×1 at 0.4941 0.5191 0.3536; neighbours 2 Mg at 1.96–2.08 Å, 1 V at 2.03 Å
F ×1 at 0.0825 0.7745 0.4123; neighbours 1 V at 1.96 Å, 1 Mg at 2.01 Å
F ×1 at 0.8755 0.5956 0.7297; neighbours 1 S at 1.62 Å
F ×1 at 0.4234 0.5891 0.7780; neighbours 1 V at 1.86 Å, 1 Mg at 1.92 Å
F ×1 at 0.2112 0.9556 0.7910; neighbours 1 V at 1.88 Å, 1 Mg at 1.97 Å
F ×1 at 0.5542 0.2477 0.0236; neighbours 1 V at 1.89 Å, 1 Mg at 1.95 Å
F ×1 at 0.8492 0.1909 0.4144; neighbours 1 Mg at 1.89 Å, 1 V at 1.92 Å
F ×1 at 0.4828 0.8518 0.1969; neighbours 1 V at 1.92 Å, 1 Mg at 1.97 Å
F ×1 at 0.3056 0.1727 0.5074; neighbours 1 Mg at 1.92 Å, 1 V at 1.94 Å
Volume 109.1 Å³ per formula unit, formation energy -2.780 eV/atom

### TiRu2Ge
Space group Fm-3m (No. 225), 16 atoms in the conventional cell
Cell: a = 6.023 Å
Ti ×4 at 0.5000 0.5000 0.5000; neighbours 8 Ru at 2.61 Å, 6 Ge at 3.01 Å
Ge ×4 at 0.0000 0.0000 0.0000; neighbours 8 Ru at 2.61 Å, 6 Ti at 3.01 Å
Ru ×8 at 0.7500 0.7500 0.7500; neighbours 4 Ge at 2.61 Å, 4 Ti at 2.61 Å, 6 Ru at 3.01 Å
Volume 54.6 Å³ per formula unit, formation energy -0.746 eV/atom

* * *

Crystal structures of V4O5F7 (±10 kJ/mol)

1) P1, 196.1 Å³ per formula unit, relative energy 16.7 kJ/mol; a = 5.095 Å, b = 5.251 Å, c = 8.852 Å, α = 73.4 °, β = 90.0 °, γ = 61.2 °
   V: 2 to 3 O at 1.62–2.16 Å, 3 to 4 F at 1.90–2.05 Å
   O: 2 V at 1.62–2.16 Å
   F: 2 V at 1.90–2.05 Å
2) P1, 198.4 Å³ per formula unit, relative energy 2.7 kJ/mol; a = 5.099 Å, b = 5.131 Å, c = 9.187 Å, α = 74.2 °, β = 74.1 °, γ = 60.4 °
   V: 2 to 3 O at 1.60–2.22 Å, 3 to 4 F at 1.90–2.06 Å
   O: 2 V at 1.60–2.22 Å
   F: 2 V at 1.90–2.06 Å
3) P1, 196.3 Å³ per formula unit, relative energy 0.0 kJ/mol; a = 5.110 Å, b = 5.225 Å, c = 8.806 Å, α = 105.5 °, β = 90.3 °, γ = 118.7 °
   V: 2 to 3 O at 1.60–2.21 Å, 3 to 4 F at 1.89–2.07 Å
   O: 2 V at 1.60–2.21 Å
   F: 2 V at 1.89–2.07 Å
4) P1, 201.8 Å³ per formula unit, relative energy 6.0 kJ/mol; a = 5.192 Å, b = 5.376 Å, c = 7.237 Å, α = 91.8 °, β = 90.3 °, γ = 91.5 °
   V: 2 to 3 O at 1.59–2.28 Å, 3 to 4 F at 1.91–2.01 Å
   O: 2 V at 1.59–2.28 Å
   F: 2 V at 1.91–2.01 Å

* * *

Crystal structures of Li2V2OF5 (±6 kJ/mol)

a) P1, 104.3 Å³ per formula unit, relative energy 0.0 kJ/mol; a = 5.059 Å, b = 5.068 Å, c = 5.461 Å, α = 62.7 °, β = 63.1 °, γ = 61.5 °
   Li: 1 O at 1.88–2.13 Å, 4 F at 1.89–2.26 Å
   V: 1 O at 1.79–2.00 Å, 5 F at 1.97–2.11 Å
   O: 2 V at 1.79–2.00 Å, 2 Li at 1.88–2.13 Å
   F: 1 to 2 Li at 1.89–2.26 Å, 2 V at 1.97–2.11 Å

b) P1, 104.7 Å³ per formula unit, relative energy 3.9 kJ/mol; a = 5.075 Å, b = 5.082 Å, c = 5.456 Å, α = 63.0 °, β = 62.5 °, γ = 61.5 °
   Li: 4 F at 1.86–2.34 Å, 1 O at 1.87–2.13 Å
   V: 1 O at 1.80–2.00 Å, 5 F at 1.99–2.12 Å
   O: 2 V at 1.80–2.00 Å, 2 Li at 1.87–2.13 Å
   F: 1 to 2 Li at 1.86–2.34 Å, 2 V at 1.99–2.12 Å